# Relaxed crystal structures (computed, ±3 kJ/mol per atom)

### Zn2Co3O8
Space group P6_3mc (No. 186), 26 atoms in the conventional cell
Cell: a = 5.653 Å, c = 9.209 Å
Zn ×2 at 0.3333 0.6667 0.5265
Zn ×2 at 0.3333 0.6667 0.9253
Co ×6 at 0.8359 0.1641 0.7448
O ×6 at 0.1571 0.3141 0.6461
O ×6 at 0.4814 0.9627 0.3599
O ×2 at 0.0000 0.0000 0.8513
O ×2 at 0.6667 0.3333 0.6381
Volume 127.5 Å³ per formula unit, formation energy -1567 kJ/mol

---

### ZnCo4O6
Space group Cmcm (No. 63), 44 atoms in the conventional cell
Cell: a = 2.828 Å, b = 9.502 Å, c = 14.981 Å
Zn ×4 at 0.0000 0.1523 0.7500
Co ×8 at 0.0000 0.3629 0.0427
Co ×8 at 0.5000 0.4040 0.6403
O ×4 at 0.0000 0.0000 0.5000
O ×8 at 0.5000 0.0515 0.8442
O ×8 at 0.0000 0.2655 0.9299
O ×4 at 0.5000 0.3015 0.7500
Volume 100.7 Å³ per formula unit, formation energy -1321 kJ/mol

---

### Co3Zr9O2
Space group C2/m (No. 12), 56 atoms in the conventional cell
Cell: a = 10.957 Å, b = 3.288 Å, c = 26.459 Å, β = 91.19 °
Zr ×4 at 0.4381 0.5000 0.5826
Zr ×4 at 0.4278 0.5000 0.9180
Zr ×4 at 0.4197 0.5000 0.2528
Zr ×4 at 0.3675 0.0000 0.8120
Zr ×4 at 0.3594 0.0000 0.1467
Zr ×4 at 0.3622 0.0000 0.4794
Zr ×4 at 0.3730 0.0000 0.6855
Zr ×4 at 0.3649 0.0000 0.0199
Zr ×4 at 0.3562 0.0000 0.3548
Co ×4 at 0.2521 0.0000 0.5823
Co ×4 at 0.2410 0.0000 0.9164
Co ×4 at 0.2328 0.0000 0.2513
O ×4 at 0.0073 0.0000 0.6646
O ×2 at 0.5000 0.5000 0.0000
O ×2 at 0.0000 0.0000 0.5000
Volume 238.3 Å³ per formula unit, formation energy -1407 kJ/mol